# Crystal structures (computed, ±3 kJ/mol per atom)

### CrO2
Space group Fm-3m (No. 225), 12 atoms in the conventional cell
Cell: a = 4.662 Å
Cr ×4 at 0.5000 0.0000 0.0000; neighbours 8 O at 2.02 Å
O ×8 at 0.2500 0.7500 0.7500; neighbours 4 Cr at 2.02 Å
Volume 25.3 Å³ per formula unit, formation energy -521 kJ/mol

### SmSe2O8
Space group P2_1 (No. 4), 44 atoms in the conventional cell
Cell: a = 6.543 Å, b = 14.322 Å, c = 7.105 Å, β = 91.35 °
Sm ×2 at 0.6825 0.2371 0.0250; neighbours 7 O at 2.31–2.48 Å
Sm ×2 at 0.9519 0.2822 0.5308; neighbours 8 O at 2.31–2.69 Å
Se ×2 at 0.5136 0.6912 0.4873; neighbours 3 O at 1.66–1.71 Å
Se ×2 at 0.8447 0.8135 0.9775; neighbours 3 O at 1.66–1.71 Å
Se ×2 at 0.6108 0.4603 0.7498; neighbours 3 O at 1.63–1.91 Å
Se ×2 at 0.9413 0.0425 0.2844; neighbours 4 O at 1.62–1.70 Å
O ×2 at 0.6523 0.2078 0.6987; neighbours 1 Se at 1.71 Å, 2 Sm at 2.36–2.55 Å
O ×2 at 0.9895 0.2931 0.2012; neighbours 1 Se at 1.71 Å, 2 Sm at 2.37–2.48 Å
O ×2 at 0.3318 0.2310 0.0493; neighbours 1 Se at 1.66 Å, 1 Sm at 2.31 Å
O ×2 at 0.3033 0.2685 0.5494; neighbours 1 Se at 1.66 Å, 1 Sm at 2.31 Å
O ×2 at 0.8424 0.5290 0.8411; neighbours 2 Se at 1.70–1.91 Å
O ×2 at 0.8641 0.9419 0.3583; neighbours 1 Se at 1.62 Å, 1 Sm at 2.69 Å
O ×2 at 0.6400 0.2438 0.3526; neighbours 1 Se at 1.71 Å, 2 Sm at 2.35–2.44 Å
O ×2 at 0.9916 0.2669 0.8565; neighbours 1 Se at 1.71 Å, 2 Sm at 2.33–2.41 Å
O ×2 at 0.7823 0.0838 0.1250; neighbours 1 Se at 1.63 Å, 1 Sm at 2.39 Å
O ×2 at 0.7186 0.4052 0.5774; neighbours 1 Se at 1.63 Å, 1 Sm at 2.36 Å
O ×2 at 0.6664 0.0074 0.7376; neighbours 1 O at 1.21 Å
O ×2 at 0.8780 0.4965 0.2343; neighbours 1 O at 1.20 Å
O ×2 at 0.6001 0.3899 0.9316; neighbours 1 Se at 1.64 Å, 1 Sm at 2.35 Å
O ×2 at 0.9899 0.1160 0.4528; neighbours 1 Se at 1.62 Å, 1 Sm at 2.46 Å
O ×2 at 0.2357 0.0622 0.7806; neighbours 1 O at 1.20 Å
O ×2 at 0.3959 0.4300 0.2987; neighbours 1 O at 1.21 Å
Volume 166.4 Å³ per formula unit, formation energy -1543 kJ/mol

### LiNb6Cl19
Space group Pmma (No. 51), 52 atoms in the conventional cell
Cell: a = 27.946 Å, b = 6.745 Å, c = 6.380 Å
Li ×2 at 0.5000 0.5000 0.5000; neighbours 6 Cl at 2.48–2.52 Å
Nb ×8 at 0.6055 0.2131 0.6572; neighbours 6 Cl at 2.38–2.58 Å, 2 Nb at 2.87 Å
Nb ×4 at 0.3105 0.0000 0.2149; neighbours 6 Cl at 2.38–2.54 Å, 2 Nb at 2.87 Å
Cl ×8 at 0.5552 0.2463 0.3574; neighbours 1 Nb at 2.38 Å, 1 Li at 2.48 Å
Cl ×4 at 0.4444 0.5000 0.1894; neighbours 1 Li at 2.52 Å, 2 Nb at 2.58 Å
Cl ×4 at 0.8456 0.0000 0.4367; neighbours 3 Nb at 2.43 Å
Cl ×8 at 0.8493 0.2551 0.9803; neighbours 2 Nb at 2.38–2.43 Å
Cl ×4 at 0.9496 0.0000 0.8383; neighbours 2 Nb at 2.40 Å
Cl ×2 at 0.7500 0.0000 0.0829; neighbours 2 Nb at 2.54 Å
Cl ×4 at 0.7500 0.2382 0.6372; neighbours 2 Nb at 2.52 Å
Cl ×4 at 0.8464 0.5000 0.5137; neighbours 2 Nb at 2.53 Å
Volume 601.3 Å³ per formula unit, formation energy -3940 kJ/mol

### Li5Cr2V2O8
Space group Imm2 (No. 44), 34 atoms in the conventional cell
Cell: a = 5.782 Å, b = 5.844 Å, c = 8.485 Å
Li ×4 at 0.7161 0.0000 0.2352; neighbours 6 O at 1.98–2.34 Å
Li ×4 at 0.5000 0.7852 0.0383; neighbours 5 O at 1.96–2.26 Å
Li ×2 at 0.5000 0.5000 0.8822; neighbours 4 O at 1.86 Å
V ×4 at 0.7598 0.5000 0.2575; neighbours 6 O at 2.03–2.10 Å, 1 V at 2.78 Å
Cr ×4 at 0.0000 0.2491 0.0047; neighbours 6 O at 2.01 Å
O ×4 at 0.7614 0.5000 0.0105; neighbours 4 Li at 1.86–2.34 Å, 2 Cr at 2.01 Å, 1 V at 2.10 Å
O ×4 at 0.2400 0.0000 0.0027; neighbours 3 Li at 1.98 Å, 2 Cr at 2.01 Å, 1 V at 2.08 Å
O ×4 at 0.0000 0.7582 0.7677; neighbours 3 Li at 1.96–1.98 Å, 1 Cr at 2.01 Å, 2 V at 2.06 Å
O ×4 at 0.0000 0.2466 0.2426; neighbours 3 Li at 1.87–2.19 Å, 1 Cr at 2.02 Å, 2 V at 2.03 Å
Volume 143.3 Å³ per formula unit, formation energy -3808 kJ/mol